Crystal structures of NiMn2O4 (computed, ±5 kJ/mol)

A) Imma, 73.0 Å³ per formula unit, relative energy 0.0 kJ/mol
   Mn: 4 O at 1.98–2.04 Å
   Mn: 6 O at 1.89–1.94 Å
   Ni: 6 O at 2.02–2.10 Å
   O: 2 Mn at 1.89–1.98 Å, 2 Ni at 2.02 Å
   O: 3 Mn at 1.94–2.04 Å, 1 Ni at 2.10 Å
B) I4_1/amd, 74.3 Å³ per formula unit, relative energy 25.7 kJ/mol
   Mn: 6 O at 1.93–2.24 Å
   Ni: 4 O at 1.96 Å
   O: 3 Mn at 1.93–2.24 Å, 1 Ni at 1.96 Å

* * *

Crystal structures of NiMn3O4 (±1.2 kcal/mol)

A) P4/mmm, 82.9 Å³ per formula unit, energy above the lowest 0.9 kcal/mol
   Mn: 6 O at 2.12–2.24 Å
   Mn: 6 O at 2.18–2.26 Å
   Ni: 6 O at 2.10–2.18 Å
   O: 1 Ni at 2.10 Å, 5 Mn at 2.18–2.26 Å
   O: 2 Mn at 2.12 Å, 4 Ni at 2.18 Å
   O: 6 Mn at 2.18–2.24 Å

B) Cmmm, 82.7 Å³ per formula unit, energy above the lowest 0.0 kcal/mol
   Mn: 6 O at 2.21 Å
   Mn: 6 O at 2.18 Å
   Ni: 6 O at 2.14 Å
   O: 1 Ni at 2.14 Å, 5 Mn at 2.18–2.21 Å
   O: 2 Ni at 2.14 Å, 4 Mn at 2.18–2.22 Å

* * *

Crystal structures of NiMn3O8 (±8 kJ/mol)

1) R-3m, 123.6 Å³ per formula unit, relative energy 0.0 kJ/mol; a = 5.677 Å, c = 13.283 Å
   Mn (0.500, 0.000, 0.000): 6 O at 1.90 Å
   Ni (0.333, 0.667, 0.667): 6 O at 1.88 Å
   O (0.667, 0.333, 0.072): 3 Mn at 1.90 Å
   O (0.498, 0.997, 0.738): 1 Ni at 1.88 Å, 2 Mn at 1.90 Å

2) R-3m, 126.5 Å³ per formula unit, relative energy 15.6 kJ/mol; a = 5.665 Å, c = 13.653 Å
   Mn (0.833, 0.167, 0.167): 6 O at 1.90 Å
   Ni (0.667, 0.333, 0.333): 6 O at 1.88 Å
   O (0.851, 0.703, 0.913): 1 Ni at 1.88 Å, 2 Mn at 1.90 Å
   O (0.667, 0.333, 0.095): 3 Mn at 1.90 Å

3) P4_332, 126.4 Å³ per formula unit, relative energy 13.3 kJ/mol; a = 7.967 Å
   Mn (0.127, 0.123, 0.625): 6 O at 1.90 Å
   Ni (0.125, 0.875, 0.375): 6 O at 1.87 Å
   O (0.115, 0.110, 0.387): 1 Ni at 1.87 Å, 2 Mn at 1.90 Å
   O (0.111, 0.611, 0.889): 3 Mn at 1.90 Å

* * *

Crystal structures of NiMnBi2O6 (±1.5 kcal/mol)

a) P2_1/c, 113.8 Å³ per formula unit, energy above the lowest 1.8 kcal/mol; a = 5.321 Å, b = 5.586 Å, c = 9.297 Å, β = 124.6 °
   Mn (0.500, 0.500, 0.500): 6 O at 1.91 Å
   Ni (0.000, 0.000, 0.500): 6 O at 2.04–2.08 Å
   Bi (0.763, 0.553, 0.255): 8 O at 2.27–2.70 Å
   O (0.265, 0.716, 0.954): 1 Mn at 1.91 Å, 1 Ni at 2.08 Å, 3 Bi at 2.39–2.70 Å
   O (0.834, 0.687, 0.536): 1 Mn at 1.92 Å, 1 Ni at 2.07 Å, 3 Bi at 2.33–2.70 Å
   O (0.653, 0.972, 0.241): 1 Mn at 1.91 Å, 1 Ni at 2.04 Å, 2 Bi at 2.27–2.40 Å

b) C2/c, 115.2 Å³ per formula unit, energy above the lowest 0.0 kcal/mol; a = 9.409 Å, b = 5.389 Å, c = 9.534 Å, β = 107.6 °
   Mn (0.250, 0.250, 0.000): 6 O at 1.89–1.93 Å
   Ni (0.000, 0.760, 0.750): 6 O at 2.05–2.07 Å
   Bi (0.368, 0.279, 0.375): 6 O at 2.22–2.71 Å
   O (0.409, 0.307, 0.918): 1 Mn at 1.91 Å, 1 Ni at 2.05 Å, 2 Bi at 2.28–2.41 Å
   O (0.339, 0.963, 0.113): 1 Mn at 1.93 Å, 1 Ni at 2.06 Å, 2 Bi at 2.22–2.71 Å
   O (0.151, 0.961, 0.342): 1 Mn at 1.89 Å, 1 Ni at 2.07 Å, 2 Bi at 2.24–2.61 Å

* * *

Crystal structures of NiMoO4 (±0.9 kcal/mol)

1) C2/m, 72.6 Å³ per formula unit, relative energy 0.0 kcal/mol; a = 9.551 Å, b = 8.713 Å, c = 7.661 Å, β = 114.3 °
   Ni: 6 O at 1.98–2.09 Å
   Mo: 6 O at 1.72–2.30 Å
   O: 1 to 3 Mo at 1.72–2.30 Å, 1 to 3 Ni at 1.98–2.09 Å

2) P2/c, 62.7 Å³ per formula unit, relative energy 0.5 kcal/mol; a = 4.569 Å, b = 5.657 Å, c = 4.852 Å, β = 90.8 °
   Ni: 6 O at 2.02–2.08 Å
   Mo: 6 O at 1.78–2.14 Å
   O: 1 to 2 Mo at 1.78–2.14 Å, 1 to 2 Ni at 2.02–2.08 Å

* * *

Crystal structures of NiN2I2 (±0.8 kcal/mol)

A) Pc, 117.2 Å³ per formula unit, relative energy 1.0 kcal/mol
   Ni: 2 N at 1.70–1.72 Å, 1 I at 2.47 Å
   I: 1 N at 2.04 Å
   I: 1 N at 2.07 Å, 1 Ni at 2.47 Å
   N: 1 Ni at 1.70 Å, 1 I at 2.04 Å
   N: 1 Ni at 1.72 Å, 1 I at 2.07 Å

B) P-1, 106.7 Å³ per formula unit, relative energy 0.0 kcal/mol
   Ni: 2 N at 1.76 Å, 2 I at 2.55 Å
   I: 1 N at 1.98 Å, 1 Ni at 2.55 Å
   N: 1 Ni at 1.76 Å, 1 I at 1.98 Å